# Crystal structure (calculated, from a machine-learned potential, ±0.05 eV/atom)

Mg5Ge
Space group F-43m (No. 216), 24 atoms in the conventional cell
Cell: a = 8.127 Å
Mg ×4 at 0.2500 0.2500 0.7500; neighbours 12 Mg at 3.37 Å
Mg ×16 at 0.1251 0.1251 0.1251; neighbours 9 Mg at 2.87–3.37 Å
Ge ×4 at 0.0000 0.5000 0.0000
Volume 134.2 Å³ per formula unit, formation energy 0.166 eV/atom